Relaxed crystal structures (computed, ±0.07 eV per atom)

MnTcSi2
Space group Cm (No. 8), 8 atoms in the conventional cell
Cell: a = 8.652 Å, b = 2.887 Å, c = 4.195 Å, β = 107.23 °
Mn ×2 at 0.1295 0.0000 0.0608; neighbours 7 Si at 2.44–2.57 Å, 4 Tc at 2.74–2.94 Å, 2 Mn at 2.89 Å
Si ×2 at 0.3745 0.5000 0.1995; neighbours 3 Mn at 2.44–2.49 Å, 4 Tc at 2.52–2.57 Å
Si ×2 at 0.1264 0.5000 0.5512; neighbours 3 Tc at 2.46–2.47 Å, 4 Mn at 2.52–2.57 Å
Tc ×2 at 0.3695 0.0000 0.6886; neighbours 7 Si at 2.46–2.57 Å, 4 Mn at 2.74–2.94 Å, 2 Tc at 2.89 Å
Volume 50.1 Å³ per formula unit, formation energy -1.19 eV per formula unit

---

Mn3Si2Te6
Space group P-31c (No. 163), 22 atoms in the conventional cell
Cell: a = 7.082 Å, c = 14.082 Å
Mn ×4 at 0.3333 0.6667 0.5097; neighbours 6 Te at 2.88–2.93 Å, 1 Mn at 3.66 Å
Mn ×2 at 0.3333 0.6667 0.2500; neighbours 6 Te at 2.88 Å, 2 Mn at 3.66 Å
Si ×4 at 0.0000 0.0000 0.1661; neighbours 1 Si at 2.36 Å, 3 Te at 2.51 Å
Te ×12 at 0.3496 0.0130 0.8775; neighbours 1 Si at 2.51 Å, 3 Mn at 2.88–2.93 Å
Volume 305.9 Å³ per formula unit, formation energy -3.90 eV per formula unit

---

ThMn2Si2
Space group I4/mmm (No. 139), 10 atoms in the conventional cell
Cell: a = 3.983 Å, c = 10.486 Å
Th ×2 at 0.0000 0.0000 0.0000; neighbours 8 Si at 3.08 Å, 8 Mn at 3.29 Å, 4 Th at 3.98 Å
Mn ×4 at 0.0000 0.5000 0.2500; neighbours 4 Si at 2.41 Å, 4 Mn at 2.82 Å, 4 Th at 3.29 Å
Si ×4 at 0.0000 0.0000 0.3802; neighbours 4 Mn at 2.41 Å, 1 Si at 2.51 Å, 4 Th at 3.08 Å
Volume 83.2 Å³ per formula unit, formation energy -3.28 eV per formula unit

---

ThUMn4Si4
Space group P4/mmm (No. 123), 10 atoms in the conventional cell
Cell: a = 3.942 Å, c = 10.384 Å
Th ×1 at 0.5000 0.5000 0.0000; neighbours 8 Si at 3.06 Å, 8 Mn at 3.30 Å, 4 Th at 3.94 Å
U ×1 at 0.0000 0.0000 0.5000; neighbours 8 Si at 3.03 Å, 8 Mn at 3.22 Å, 4 U at 3.94 Å
Mn ×4 at 0.5000 0.0000 0.2550; neighbours 4 Si at 2.39–2.41 Å, 4 Mn at 2.79 Å, 2 U at 3.22 Å, 2 Th at 3.30 Å
Si ×2 at 0.0000 0.0000 0.1217; neighbours 4 Mn at 2.41 Å, 1 Si at 2.53 Å, 4 Th at 3.06 Å
Si ×2 at 0.5000 0.5000 0.6143; neighbours 1 Si at 2.37 Å, 4 Mn at 2.39 Å, 4 U at 3.03 Å
Volume 161.4 Å³ per formula unit, formation energy -5.86 eV per formula unit